Crystal structures (calculated, ±0.05 eV per atom)

### WH36C12P4Cl2
Space group I-42m (No. 121), 110 atoms in the conventional cell
Cell: a = 9.398 Å, c = 11.952 Å
P ×8 at 0.8170 0.8170 0.0341; neighbours 3 C at 1.82 Å, 1 W at 2.47 Å
H ×16 at 0.7792 0.6002 0.1428; neighbours 1 C at 1.09 Å
H ×16 at 0.4458 0.0979 0.5721; neighbours 1 C at 1.09 Å
H ×16 at 0.4250 0.2037 0.6931; neighbours 1 C at 1.09 Å
H ×8 at 0.6523 0.6523 0.9424; neighbours 1 C at 1.09 Å
H ×16 at 0.3113 0.1789 0.3642; neighbours 1 C at 1.09 Å
W ×2 at 0.5000 0.5000 0.5000; neighbours 2 Cl at 2.46 Å, 4 P at 2.47 Å
C ×8 at 0.2309 0.2309 0.4155; neighbours 3 H at 1.09 Å, 1 P at 1.82 Å
C ×16 at 0.3714 0.1640 0.6185; neighbours 3 H at 1.09 Å, 1 P at 1.83 Å
Cl ×4 at 0.5000 0.5000 0.7059; neighbours 1 W at 2.46 Å
Volume 527.9 Å³ per formula unit, formation energy -13.22 eV per formula unit

### PdH12C4Sb2Cl4
Space group P2_1/c (No. 14), 92 atoms in the conventional cell
Cell: a = 9.556 Å, b = 10.049 Å, c = 13.206 Å, β = 103.65 °
Sb ×4 at 0.1959 0.4321 0.3929; neighbours 2 C at 2.11 Å, 1 Cl at 2.40 Å, 1 Pd at 2.51 Å
Sb ×4 at 0.3540 0.7540 0.3880; neighbours 2 C at 2.10 Å, 1 Cl at 2.39 Å, 1 Pd at 2.49 Å
H ×4 at 0.0136 0.2631 0.4492; neighbours 1 C at 1.09 Å
H ×4 at 0.1349 0.1744 0.3875; neighbours 1 C at 1.09 Å
H ×4 at 0.1930 0.2282 0.5202; neighbours 1 C at 1.09 Å
H ×4 at 0.1942 0.3041 0.2172; neighbours 1 C at 1.09 Å
H ×4 at 0.0653 0.4369 0.1910; neighbours 1 C at 1.09 Å
H ×4 at 0.2532 0.4703 0.2054; neighbours 1 C at 1.09 Å
H ×4 at 0.2981 0.6905 0.1858; neighbours 1 C at 1.09 Å
H ×4 at 0.1328 0.6982 0.2285; neighbours 1 C at 1.09 Å
H ×4 at 0.2212 0.8481 0.2045; neighbours 1 C at 1.09 Å
H ×4 at 0.5923 0.8972 0.4592; neighbours 1 C at 1.09 Å
H ×4 at 0.5496 0.8835 0.3194; neighbours 1 C at 1.09 Å
H ×4 at 0.4528 0.9983 0.3806; neighbours 1 C at 1.09 Å
Pd ×4 at 0.3760 0.5715 0.5181; neighbours 2 Cl at 2.37 Å, 2 Sb at 2.49–2.51 Å
C ×4 at 0.1247 0.2506 0.4439; neighbours 3 H at 1.09 Å, 1 Sb at 2.11 Å
C ×4 at 0.1744 0.4086 0.2304; neighbours 3 H at 1.09 Å, 1 Sb at 2.12 Å
C ×4 at 0.2361 0.7453 0.2313; neighbours 3 H at 1.09 Å, 1 Sb at 2.11 Å
C ×4 at 0.5083 0.9030 0.3879; neighbours 3 H at 1.09 Å, 1 Sb at 2.10 Å
Cl ×4 at 0.9748 0.5548 0.3666; neighbours 1 Sb at 2.40 Å
Cl ×4 at 0.1883 0.8944 0.4479; neighbours 1 Sb at 2.39 Å
Cl ×4 at 0.4063 0.4062 0.6505; neighbours 1 Pd at 2.38 Å
Cl ×4 at 0.5473 0.7169 0.6206; neighbours 1 Pd at 2.37 Å
Volume 308.1 Å³ per formula unit, formation energy -7.69 eV per formula unit

### PdH22Si2C8TeCl2
Space group P-1 (No. 2), 288 atoms in the conventional cell
Cell: a = 12.267 Å, b = 12.586 Å, c = 21.862 Å, α = 83.69 °, β = 87.02 °, γ = 89.75 °
Si: neighbours 4 C at 1.86–1.89 Å
Te: neighbours 2 C at 2.12 Å, 1 Pd at 2.50 Å
H: neighbours 1 C at 1.09 Å
Pd: neighbours 3 Cl at 2.29–2.43 Å, 1 Te at 2.50 Å
C: neighbours 2 to 3 H at 1.09 Å, 1 Si at 1.86–1.89 Å, 0 to 1 Te at 2.12 Å
Cl: neighbours 1 to 2 Pd at 2.29–2.43 Å
Volume 418.8 Å³ per formula unit, formation energy -8.73 eV per formula unit

Crystal structures (±5 kJ/mol per atom)

PdH44Si4C16Te2Cl2
Space group C2/c (No. 15), 276 atoms in the conventional cell
Cell: a = 23.656 Å, b = 6.432 Å, c = 19.877 Å, β = 93.96 °
Si ×8; neighbours 4 C at 1.86–1.89 Å
Si ×8; neighbours 4 C at 1.86–1.88 Å
Te ×8; neighbours 2 C at 2.14 Å, 1 Pd at 2.58 Å
H ×8; neighbours 1 C at 1.09 Å
H ×8; neighbours 1 C at 1.09 Å
H ×8; neighbours 1 C at 1.09 Å
H ×8; neighbours 1 C at 1.09 Å
H ×8; neighbours 1 C at 1.09 Å
H ×8; neighbours 1 C at 1.09 Å
H ×8; neighbours 1 C at 1.09 Å
H ×8; neighbours 1 C at 1.09 Å
H ×8; neighbours 1 C at 1.09 Å
H ×8; neighbours 1 C at 1.09 Å
H ×8; neighbours 1 C at 1.09 Å
H ×8; neighbours 1 C at 1.09 Å
H ×8; neighbours 1 C at 1.09 Å
H ×8; neighbours 1 C at 1.09 Å
H ×8; neighbours 1 C at 1.09 Å
H ×8; neighbours 1 C at 1.09 Å
H ×8; neighbours 1 C at 1.09 Å
H ×8; neighbours 1 C at 1.09 Å
H ×8; neighbours 1 C at 1.09 Å
H ×8; neighbours 1 C at 1.09 Å
H ×8; neighbours 1 C at 1.09 Å
H ×8; neighbours 1 C at 1.09 Å
Pd ×4; neighbours 2 Cl at 2.30 Å, 2 Te at 2.58 Å
C ×8; neighbours 2 H at 1.09 Å, 1 Si at 1.89 Å, 1 Te at 2.14 Å
C ×8; neighbours 2 H at 1.09 Å, 1 Si at 1.88 Å, 1 Te at 2.14 Å
C ×8; neighbours 3 H at 1.09 Å, 1 Si at 1.87 Å
C ×8; neighbours 3 H at 1.09 Å, 1 Si at 1.86 Å
C ×8; neighbours 3 H at 1.09 Å, 1 Si at 1.87 Å
C ×8; neighbours 3 H at 1.09 Å, 1 Si at 1.87 Å
C ×8; neighbours 3 H at 1.09 Å, 1 Si at 1.87 Å
C ×8; neighbours 3 H at 1.09 Å, 1 Si at 1.86 Å
Cl ×8; neighbours 1 Pd at 2.30 Å
Volume 754.3 Å³ per formula unit, formation energy -1471 kJ/mol

PtH44Si4C16Te2Cl2
Space group C2/c (No. 15), 276 atoms in the conventional cell
Cell: a = 23.376 Å, b = 6.516 Å, c = 19.525 Å, β = 92.05 °
Si ×8; neighbours 4 C at 1.86–1.89 Å
Si ×8; neighbours 4 C at 1.86–1.88 Å
Te ×8; neighbours 2 C at 2.14 Å, 1 Pt at 2.57 Å
H ×8; neighbours 1 C at 1.09 Å
H ×8; neighbours 1 C at 1.09 Å
H ×8; neighbours 1 C at 1.09 Å
H ×8; neighbours 1 C at 1.09 Å
H ×8; neighbours 1 C at 1.09 Å
H ×8; neighbours 1 C at 1.09 Å
H ×8; neighbours 1 C at 1.09 Å
H ×8; neighbours 1 C at 1.09 Å
H ×8; neighbours 1 C at 1.09 Å
H ×8; neighbours 1 C at 1.09 Å
H ×8; neighbours 1 C at 1.09 Å
H ×8; neighbours 1 C at 1.09 Å
H ×8; neighbours 1 C at 1.09 Å
H ×8; neighbours 1 C at 1.09 Å
H ×8; neighbours 1 C at 1.09 Å
H ×8; neighbours 1 C at 1.09 Å
H ×8; neighbours 1 C at 1.09 Å
H ×8; neighbours 1 C at 1.09 Å
H ×8; neighbours 1 C at 1.09 Å
H ×8; neighbours 1 C at 1.09 Å
H ×8; neighbours 1 C at 1.09 Å
H ×8; neighbours 1 C at 1.09 Å
Pt ×4; neighbours 2 Cl at 2.31 Å, 2 Te at 2.57 Å
C ×8; neighbours 2 H at 1.09 Å, 1 Si at 1.89 Å, 1 Te at 2.14 Å
C ×8; neighbours 2 H at 1.09 Å, 1 Si at 1.88 Å, 1 Te at 2.14 Å
C ×8; neighbours 3 H at 1.09 Å, 1 Si at 1.87 Å
C ×8; neighbours 3 H at 1.09 Å, 1 Si at 1.86 Å
C ×8; neighbours 3 H at 1.09 Å, 1 Si at 1.87 Å
C ×8; neighbours 3 H at 1.09 Å, 1 Si at 1.87 Å
C ×8; neighbours 3 H at 1.09 Å, 1 Si at 1.87 Å
C ×8; neighbours 3 H at 1.09 Å, 1 Si at 1.86 Å
Cl ×8; neighbours 1 Pt at 2.31 Å
Volume 743.0 Å³ per formula unit, formation energy -1446 kJ/mol

RuH24C8S4Cl2
Space group Pbca (No. 61), 156 atoms in the conventional cell
Cell: a = 8.322 Å, b = 13.720 Å, c = 14.441 Å
H ×8; neighbours 1 C at 1.09 Å
H ×8; neighbours 1 C at 1.09 Å
H ×8; neighbours 1 C at 1.09 Å
H ×8; neighbours 1 C at 1.09 Å
H ×8; neighbours 1 C at 1.09 Å
H ×8; neighbours 1 C at 1.09 Å
H ×8; neighbours 1 C at 1.09 Å
H ×8; neighbours 1 C at 1.09 Å
H ×8; neighbours 1 C at 1.09 Å
H ×8; neighbours 1 C at 1.09 Å
H ×8; neighbours 1 C at 1.09 Å
H ×8; neighbours 1 C at 1.09 Å
Ru ×4; neighbours 4 S at 2.35 Å, 2 Cl at 2.42 Å
C ×8; neighbours 3 H at 1.09 Å, 1 S at 1.80 Å
C ×8; neighbours 3 H at 1.09 Å, 1 S at 1.80 Å
C ×8; neighbours 3 H at 1.09 Å, 1 S at 1.80 Å
C ×8; neighbours 3 H at 1.09 Å, 1 S at 1.80 Å
S ×8; neighbours 2 C at 1.80 Å, 1 Ru at 2.35 Å
S ×8; neighbours 2 C at 1.80 Å, 1 Ru at 2.35 Å
Cl ×8; neighbours 1 Ru at 2.42 Å
Volume 412.2 Å³ per formula unit, formation energy -928 kJ/mol

RuH18C6S3Cl3
Space group Pna2_1 (No. 33), 124 atoms in the conventional cell
Cell: a = 16.211 Å, b = 8.471 Å, c = 10.391 Å
H ×4; neighbours 1 C at 1.09 Å
H ×4; neighbours 1 C at 1.09 Å
H ×4; neighbours 1 C at 1.09 Å
H ×4; neighbours 1 C at 1.09 Å
H ×4; neighbours 1 C at 1.09 Å
H ×4; neighbours 1 C at 1.09 Å
H ×4; neighbours 1 C at 1.09 Å
H ×4; neighbours 1 C at 1.09 Å
H ×4; neighbours 1 C at 1.09 Å
H ×4; neighbours 1 C at 1.09 Å
H ×4; neighbours 1 C at 1.09 Å
H ×4; neighbours 1 C at 1.09 Å
H ×4; neighbours 1 C at 1.09 Å
H ×4; neighbours 1 C at 1.09 Å
H ×4; neighbours 1 C at 1.09 Å
H ×4; neighbours 1 C at 1.09 Å
H ×4; neighbours 1 C at 1.09 Å
H ×4; neighbours 1 C at 1.09 Å
Ru ×4; neighbours 3 Cl at 2.34–2.36 Å, 3 S at 2.38 Å
C ×4; neighbours 3 H at 1.09 Å, 1 S at 1.80 Å
C ×4; neighbours 3 H at 1.09 Å, 1 S at 1.80 Å
C ×4; neighbours 3 H at 1.09 Å, 1 S at 1.80 Å
C ×4; neighbours 3 H at 1.09 Å, 1 S at 1.80 Å
C ×4; neighbours 3 H at 1.09 Å, 1 S at 1.79 Å
C ×4; neighbours 3 H at 1.09 Å, 1 S at 1.80 Å
S ×4; neighbours 2 C at 1.80 Å, 1 Ru at 2.38 Å
S ×4; neighbours 2 C at 1.80 Å, 1 Ru at 2.38 Å
S ×4; neighbours 2 C at 1.79 Å, 1 Ru at 2.38 Å
Cl ×4; neighbours 1 Ru at 2.34 Å
Cl ×4; neighbours 1 Ru at 2.35 Å
Cl ×4; neighbours 1 Ru at 2.36 Å
Volume 356.7 Å³ per formula unit, formation energy -846 kJ/mol

SnH24C8Sb2S2Cl2
Space group P2_1/c (No. 14), 78 atoms in the conventional cell
Cell: a = 9.072 Å, b = 9.878 Å, c = 12.558 Å, β = 127.71 °
Sn ×2; neighbours 2 C at 2.13 Å, 2 Cl at 2.60 Å, 2 S at 2.71 Å
Sb ×4; neighbours 3 C at 2.10 Å, 1 S at 2.31 Å
H ×4; neighbours 1 C at 1.09 Å
H ×4; neighbours 1 C at 1.09 Å
H ×4; neighbours 1 C at 1.09 Å
H ×4; neighbours 1 C at 1.09 Å
H ×4; neighbours 1 C at 1.09 Å
H ×4; neighbours 1 C at 1.09 Å
H ×4; neighbours 1 C at 1.09 Å
H ×4; neighbours 1 C at 1.09 Å
H ×4; neighbours 1 C at 1.09 Å
H ×4; neighbours 1 C at 1.09 Å
H ×4; neighbours 1 C at 1.09 Å
H ×4; neighbours 1 C at 1.09 Å
C ×4; neighbours 3 H at 1.09 Å, 1 Sb at 2.11 Å
C ×4; neighbours 3 H at 1.09 Å, 1 Sb at 2.10 Å
C ×4; neighbours 3 H at 1.09 Å, 1 Sb at 2.10 Å
C ×4; neighbours 3 H at 1.09 Å, 1 Sn at 2.13 Å
S ×4; neighbours 1 Sb at 2.31 Å, 1 Sn at 2.71 Å
Cl ×4; neighbours 1 Sn at 2.60 Å
Volume 445.2 Å³ per formula unit, formation energy -751 kJ/mol

SnH12C4S2Cl4
Space group P2_1/c (No. 14), 46 atoms in the conventional cell
Cell: a = 6.486 Å, b = 12.153 Å, c = 8.677 Å, β = 118.39 °
Sn ×2; neighbours 4 Cl at 2.41 Å, 2 S at 2.60 Å
H ×4; neighbours 1 C at 1.09 Å
H ×4; neighbours 1 C at 1.09 Å
H ×4; neighbours 1 C at 1.09 Å
H ×4; neighbours 1 C at 1.09 Å
H ×4; neighbours 1 C at 1.09 Å
H ×4; neighbours 1 C at 1.09 Å
C ×4; neighbours 3 H at 1.09 Å, 1 S at 1.80 Å
C ×4; neighbours 3 H at 1.09 Å, 1 S at 1.80 Å
S ×4; neighbours 2 C at 1.80 Å, 1 Sn at 2.60 Å
Cl ×4; neighbours 1 Sn at 2.41 Å
Cl ×4; neighbours 1 Sn at 2.41 Å
Volume 300.8 Å³ per formula unit, formation energy -940 kJ/mol

C3H9ClSi
Space group P2_1/m (No. 11), 28 atoms in the conventional cell
Cell: a = 6.142 Å, b = 7.574 Å, c = 6.567 Å, β = 91.15 °
Si ×2; neighbours 3 C at 1.85 Å, 1 Cl at 2.10 Å
H ×4; neighbours 1 C at 1.09 Å
H ×4; neighbours 1 C at 1.09 Å
H ×4; neighbours 1 C at 1.09 Å
H ×4; neighbours 1 C at 1.09 Å
H ×2; neighbours 1 C at 1.09 Å
C ×4; neighbours 3 H at 1.09 Å, 1 Si at 1.85 Å
C ×2; neighbours 3 H at 1.09 Å, 1 Si at 1.85 Å
Cl ×2; neighbours 1 Si at 2.10 Å
Volume 152.7 Å³ per formula unit, formation energy -493 kJ/mol

CH3Cl3Te
Space group P2_1/c (No. 14), 32 atoms in the conventional cell
Cell: a = 10.130 Å, b = 6.468 Å, c = 10.414 Å, β = 120.77 °
Te ×4; neighbours 1 C at 2.11 Å, 4 Cl at 2.35–2.81 Å
H ×4; neighbours 1 C at 1.09 Å
H ×4; neighbours 1 C at 1.09 Å
H ×4; neighbours 1 C at 1.09 Å
C ×4; neighbours 3 H at 1.09 Å, 1 Te at 2.11 Å
Cl ×4; neighbours 1 Te at 2.37 Å
Cl ×4; neighbours 2 Te at 2.74–2.81 Å
Cl ×4; neighbours 1 Te at 2.35 Å
Volume 146.6 Å³ per formula unit, formation energy -337 kJ/mol